## Relaxed crystal structures (computed, ±0.07 eV per atom)

GdNp3
Space group Pm-3m (No. 221), 4 atoms in the conventional cell
Cell: a = 4.690 Å
Gd ×1 at 0.0000 0.0000 0.0000; neighbours 12 Np at 3.32 Å, 6 Gd at 4.69 Å
Np ×3 at 0.5000 0.0000 0.5000; neighbours 14 Np at 3.32–4.69 Å, 4 Gd at 3.32 Å
Volume 103.2 Å³ per formula unit, formation energy 1.40 eV per formula unit
Same arrangement of atoms: EuU3

---

Gd2O3
Space group P-4m2 (No. 115), 5 atoms in the conventional cell
Cell: a = 3.800 Å, c = 5.552 Å
Gd ×2 at 0.0000 0.5000 0.7833; neighbours 6 O at 2.25–2.47 Å
O ×1 at 0.5000 0.5000 0.0000; neighbours 4 Gd at 2.25 Å
O ×1 at 0.0000 0.0000 0.0000; neighbours 4 Gd at 2.25 Å
O ×1 at 0.5000 0.5000 0.5000; neighbours 4 Gd at 2.47 Å
Volume 80.2 Å³ per formula unit, formation energy -17.89 eV per formula unit
Same arrangement of atoms: Tb2O3, Ho2O3, Dy2O3

---

GdO3
Space group P6_3/m (No. 176), 8 atoms in the conventional cell
Cell: a = 5.467 Å, c = 4.156 Å
Gd ×2 at 0.3333 0.6667 0.2500; neighbours 12 O at 2.37–3.15 Å
O ×6 at 0.7198 0.1365 0.2500; neighbours 4 Gd at 2.37–3.15 Å
Volume 53.8 Å³ per formula unit, formation energy -6.41 eV per formula unit


## Relaxed crystal structure (±0.7 kcal/mol per atom)

### Gd3OsO7
Space group Cmcm (No. 63), 44 atoms in the conventional cell
Cell: a = 10.583 Å, b = 7.286 Å, c = 7.403 Å
Gd ×8 at 0.2751 0.2987 0.7500; neighbours 7 O at 2.23–2.52 Å
Gd ×4 at 0.5000 0.0000 0.5000; neighbours 8 O at 2.33–2.64 Å
Os ×4 at 0.5000 0.5000 0.0000; neighbours 6 O at 1.96 Å
O ×16 at 0.3723 0.6909 0.5385; neighbours 1 Os at 1.96 Å, 3 Gd at 2.35–2.64 Å
O ×4 at 0.5000 0.5887 0.2500; neighbours 2 Os at 1.96 Å, 2 Gd at 2.52 Å
O ×8 at 0.8681 0.4753 0.2500; neighbours 4 Gd at 2.23–2.33 Å
Volume 142.7 Å³ per formula unit, formation energy -763 kcal/mol